Crystal structure (calculated, machine-learned potential, ±0.7 kcal/mol per atom)

Sr5Ca3Mn7TiO24
Space group P1 (No. 1), 40 atoms in the conventional cell
Cell: a = 7.547 Å, b = 7.552 Å, c = 7.564 Å, α = 90.25 °, β = 90.09 °, γ = 90.04 °
Sr ×1 at 0.7495 0.7558 0.7565; neighbours 12 O at 2.47–2.92 Å
Sr ×1 at 0.7504 0.7547 0.2572; neighbours 12 O at 2.47–3.01 Å
Sr ×1 at 0.7508 0.2547 0.7570; neighbours 12 O at 2.48–3.03 Å
Sr ×1 at 0.7520 0.2555 0.2519; neighbours 12 O at 2.46–3.00 Å
Sr ×1 at 0.2493 0.2455 0.7447; neighbours 12 O at 2.45–2.91 Å
Ca ×1 at 0.2464 0.7425 0.7437; neighbours 12 O at 2.36–2.95 Å
Ca ×1 at 0.2484 0.7418 0.2387; neighbours 12 O at 2.41–2.97 Å
Ca ×1 at 0.2504 0.2362 0.2379; neighbours 12 O at 2.41–3.00 Å
Ti ×1 at 0.4961 0.5015 0.4969; neighbours 6 O at 1.90–1.96 Å
Mn ×1 at 0.0027 0.4996 0.0000; neighbours 6 O at 1.89–1.92 Å
Mn ×1 at 0.0019 0.5012 0.4970; neighbours 6 O at 1.86–1.93 Å
Mn ×1 at 0.4969 0.5002 0.9999; neighbours 6 O at 1.86–1.92 Å
Mn ×1 at 0.0028 0.9980 0.9986; neighbours 6 O at 1.88–1.93 Å
Mn ×1 at 0.0030 0.9980 0.4982; neighbours 6 O at 1.88–1.93 Å
Mn ×1 at 0.4967 0.9984 0.9986; neighbours 6 O at 1.88–1.93 Å
Mn ×1 at 0.4963 0.9985 0.4984; neighbours 6 O at 1.86–1.94 Å
O ×1 at 0.0332 0.7506 0.9785; neighbours 2 Mn at 1.89–1.92 Å, 2 Ca at 2.40–2.55 Å, 2 Sr at 2.72–3.00 Å
O ×1 at 0.9767 0.7515 0.5223; neighbours 2 Mn at 1.88–1.91 Å, 2 Sr at 2.47–2.63 Å, 2 Ca at 2.64–2.97 Å
O ×1 at 0.4658 0.7503 0.9785; neighbours 2 Mn at 1.89–1.91 Å, 2 Ca at 2.43–2.57 Å, 2 Sr at 2.72–3.01 Å
O ×1 at 0.5204 0.7545 0.5169; neighbours 1 Mn at 1.86 Å, 1 Ti at 1.92 Å, 2 Sr at 2.50–2.62 Å, 2 Ca at 2.69–2.94 Å
O ×1 at 0.9841 0.2505 0.0220; neighbours 2 Mn at 1.89–1.92 Å, 3 Sr at 2.47–2.90 Å, 1 Ca at 2.59 Å
O ×1 at 0.0334 0.2506 0.4735; neighbours 2 Mn at 1.92–1.93 Å, 1 Ca at 2.42 Å, 3 Sr at 2.62–3.03 Å
O ×1 at 0.5173 0.2497 0.0210; neighbours 2 Mn at 1.90 Å, 3 Sr at 2.49–2.91 Å, 1 Ca at 2.60 Å
O ×1 at 0.4711 0.2462 0.4783; neighbours 1 Mn at 1.89 Å, 1 Ti at 1.94 Å, 1 Ca at 2.47 Å, 3 Sr at 2.62–2.98 Å
O ×1 at 0.7506 0.5216 0.9890; neighbours 2 Mn at 1.91 Å, 4 Sr at 2.50–2.83 Å
O ×1 at 0.7541 0.4792 0.5105; neighbours 1 Mn at 1.88 Å, 1 Ti at 1.96 Å, 4 Sr at 2.53–2.83 Å
O ×1 at 0.2499 0.4738 0.0259; neighbours 2 Mn at 1.88 Å, 3 Ca at 2.41–2.95 Å, 1 Sr at 2.73 Å
O ×1 at 0.2459 0.5321 0.4879; neighbours 1 Mn at 1.86 Å, 1 Ti at 1.90 Å, 3 Ca at 2.47–2.92 Å, 1 Sr at 2.91 Å
O ×1 at 0.7504 0.9793 0.0215; neighbours 2 Mn at 1.92 Å, 4 Sr at 2.47–2.89 Å
O ×1 at 0.7508 0.0235 0.4799; neighbours 2 Mn at 1.92–1.94 Å, 4 Sr at 2.46–2.92 Å
O ×1 at 0.2500 0.0261 0.9829; neighbours 2 Mn at 1.88 Å, 1 Sr at 2.45 Å, 3 Ca at 2.49–2.90 Å
O ×1 at 0.2498 0.9682 0.5298; neighbours 2 Mn at 1.89 Å, 3 Ca at 2.36–3.00 Å, 1 Sr at 2.64 Å
O ×1 at 0.0191 0.4847 0.7514; neighbours 2 Mn at 1.89–1.93 Å, 3 Sr at 2.51–2.89 Å, 1 Ca at 2.59 Å
O ×1 at 0.9896 0.5268 0.2505; neighbours 2 Mn at 1.88–1.91 Å, 2 Sr at 2.50–2.72 Å, 2 Ca at 2.54–2.95 Å
O ×1 at 0.4842 0.4867 0.7540; neighbours 1 Mn at 1.86 Å, 1 Ti at 1.95 Å, 3 Sr at 2.54–2.85 Å, 1 Ca at 2.64 Å
O ×1 at 0.5094 0.5203 0.2462; neighbours 1 Mn at 1.87 Å, 1 Ti at 1.90 Å, 2 Sr at 2.54–2.71 Å, 2 Ca at 2.59–2.90 Å
O ×1 at 0.9810 0.0199 0.7515; neighbours 2 Mn at 1.88–1.93 Å, 3 Sr at 2.48–2.65 Å, 1 Ca at 2.90 Å
O ×1 at 0.0315 0.9762 0.2510; neighbours 2 Mn at 1.89–1.93 Å, 2 Ca at 2.41–2.57 Å, 2 Sr at 2.70–2.98 Å
O ×1 at 0.5200 0.0188 0.7515; neighbours 2 Mn at 1.88–1.93 Å, 3 Sr at 2.49–2.67 Å, 1 Ca at 2.93 Å
O ×1 at 0.4682 0.9767 0.2505; neighbours 2 Mn at 1.89–1.93 Å, 2 Ca at 2.43–2.56 Å, 2 Sr at 2.71–3.00 Å
Volume 431.1 Å³ per formula unit, formation energy -2433 kcal/mol